Relaxed crystal structures (calculated, ±0.03 eV per atom)

### NaIO3
Space group Pnma (No. 62), 20 atoms in the conventional cell
Cell: a = 6.361 Å, b = 8.007 Å, c = 5.716 Å
Na ×4 at 0.0000 0.0000 0.5000; neighbours 6 O at 2.37–2.42 Å
I ×4 at 0.0113 0.2500 0.0113; neighbours 3 O at 1.80 Å
O ×8 at 0.1643 0.4184 0.1372; neighbours 1 I at 1.81 Å, 2 Na at 2.37–2.41 Å
O ×4 at 0.0961 0.2500 0.7112; neighbours 1 I at 1.80 Å, 2 Na at 2.42 Å
Volume 72.8 Å³ per formula unit, formation energy -5.07 eV per formula unit

### NaI3O8
Space group P-4 (No. 81), 24 atoms in the conventional cell
Cell: a = 8.070 Å, c = 5.693 Å
Na ×1 at 0.5000 0.5000 0.5000; neighbours 8 O at 2.41–2.69 Å
Na ×1 at 0.0000 0.0000 0.5000; neighbours 4 O at 2.30 Å
I ×2 at 0.5000 0.0000 0.5982; neighbours 4 O at 1.81–2.04 Å
I ×4 at 0.7336 0.7483 0.1125; neighbours 3 O at 1.79–1.92 Å
O ×4 at 0.4850 0.2726 0.1544; neighbours 1 I at 1.79 Å, 1 Na at 2.69 Å
O ×4 at 0.2296 0.0675 0.2799; neighbours 1 I at 1.79 Å, 1 Na at 2.30 Å
O ×4 at 0.6681 0.9447 0.7938; neighbours 1 I at 1.81 Å
O ×4 at 0.4068 0.7667 0.6354; neighbours 2 I at 1.92–2.04 Å, 1 Na at 2.41 Å
Volume 185.4 Å³ per formula unit, formation energy -7.01 eV per formula unit

### Na4I2O
Space group I4/mmm (No. 139), 14 atoms in the conventional cell
Cell: a = 4.621 Å, c = 15.839 Å
Na ×4 at 0.0000 0.0000 0.1425; neighbours 1 O at 2.26 Å, 5 I at 3.23–3.27 Å
Na ×4 at 0.5000 0.0000 0.5000; neighbours 2 O at 2.31 Å, 4 I at 3.35 Å
I ×4 at 0.0000 0.0000 0.3467; neighbours 9 Na at 3.23–3.35 Å
O ×2 at 0.5000 0.5000 0.5000; neighbours 6 Na at 2.26–2.31 Å
Volume 169.1 Å³ per formula unit, formation energy -10.48 eV per formula unit
Same arrangement of atoms: Rb2CaH4, Rb2NiF4, Cs2MnF4, Cs2MgH4

### NaIO4
Space group I4_1md (No. 109), 24 atoms in the conventional cell
Cell: a = 5.411 Å, c = 12.394 Å
Na ×4 at 0.5000 0.5000 0.3809; neighbours 8 O at 2.50–2.54 Å
I ×4 at 0.0000 0.0000 0.4236; neighbours 4 O at 1.89 Å
O ×16 at 0.7626 0.7909 0.4880; neighbours 1 I at 1.89 Å, 2 Na at 2.50–2.54 Å
Volume 90.7 Å³ per formula unit, formation energy -1.80 eV per formula unit

### Na3IO
Space group P6_3/mmc (No. 194), 30 atoms in the conventional cell
Cell: a = 6.692 Å, c = 16.313 Å
Na ×12 at 0.8342 0.6685 0.4207; neighbours 2 O at 2.25–2.32 Å, 4 I at 3.36–3.53 Å
Na ×6 at 0.5288 0.4712 0.2500; neighbours 2 O at 2.29 Å, 4 I at 3.32–3.36 Å
I ×4 at 0.6667 0.3333 0.6011; neighbours 12 Na at 3.32–3.53 Å
I ×2 at 0.0000 0.0000 0.7500; neighbours 12 Na at 3.36–3.38 Å
O ×4 at 0.6667 0.3333 0.3506; neighbours 6 Na at 2.25–2.29 Å
O ×2 at 0.0000 0.0000 0.5000; neighbours 6 Na at 2.32 Å
Volume 105.4 Å³ per formula unit, formation energy -7.34 eV per formula unit
Same arrangement of atoms: RbMgF3, RbZnF3, CsMnF3, RbCoF3

### NaIO2
Space group I-42d (No. 122), 32 atoms in the conventional cell
Cell: a = 6.649 Å, c = 11.869 Å
Na ×8 at 0.2500 0.4603 0.3750; neighbours 6 O at 2.40–2.57 Å
I ×8 at 0.7500 0.0494 0.3750; neighbours 2 O at 1.89 Å
O ×16 at 0.4485 0.7660 0.4233; neighbours 1 I at 1.89 Å, 3 Na at 2.40–2.57 Å
Volume 65.6 Å³ per formula unit, formation energy -3.55 eV per formula unit
Same arrangement of atoms: KIO2


### Na2IO6
Space group P2_12_12 (No. 18), 18 atoms in the conventional cell
Cell: a = 4.799 Å, b = 5.294 Å, c = 10.213 Å
Na ×2 at 0.0000 0.5000 0.0740
Na ×2 at 0.0000 0.5000 0.3982
I ×2 at 0.5000 0.0000 0.2504
O ×4 at 0.6670 0.1530 0.3936
O ×4 at 0.3587 0.7797 0.1257
O ×4 at 0.7167 0.2651 0.7710
Volume 129.7 Å³ per formula unit, formation energy -4.27 eV per formula unit

### NaSr2IO6
Space group P2_1/c (No. 14), 20 atoms in the conventional cell
Cell: a = 5.724 Å, b = 5.783 Å, c = 9.906 Å, β = 125.28 °
Na ×2 at 0.5000 0.5000 0.5000
Sr ×4 at 0.7567 0.9620 0.7494
I ×2 at 0.0000 0.5000 0.0000
O ×4 at 0.1434 0.2383 0.9597
O ×4 at 0.7039 0.5204 0.7752
O ×4 at 0.2265 0.6884 0.9655
Volume 133.8 Å³ per formula unit, formation energy -20.66 eV per formula unit

### Na3VIO13
Space group P-1 (No. 2), 36 atoms in the conventional cell
Cell: a = 6.373 Å, b = 7.980 Å, c = 11.043 Å, α = 80.52 °, β = 84.74 °, γ = 78.49 °
Na ×2 at 0.6747 0.5160 0.8360
Na ×2 at 0.2942 0.1294 0.7571
Na ×2 at 0.4334 0.1975 0.0220
V ×2 at 0.0775 0.7771 0.9567
I ×2 at 0.2128 0.9045 0.1829
O ×2 at 0.3666 0.0517 0.2241
O ×2 at 0.1495 0.8031 0.3687
O ×2 at 0.4498 0.7316 0.1825
O ×2 at 0.3156 0.6582 0.9297
O ×2 at 0.9013 0.6615 0.9389
O ×2 at 0.0500 0.7469 0.1383
O ×2 at 0.9480 0.0610 0.1950
O ×2 at 0.2235 0.9859 0.0143
O ×2 at 0.9778 0.5966 0.6650
O ×2 at 0.1672 0.5412 0.6720
O ×2 at 0.5299 0.7428 0.5727
O ×2 at 0.0482 0.2097 0.5997
O ×2 at 0.3822 0.8617 0.5816
Volume 270.9 Å³ per formula unit, formation energy -18.64 eV per formula unit

### Na3VIO13
Space group P-1 (No. 2), 36 atoms in the conventional cell
Cell: a = 5.907 Å, b = 8.507 Å, c = 10.124 Å, α = 87.58 °, β = 79.09 °, γ = 85.32 °
Na ×2 at 0.1947 0.5636 0.7455
Na ×2 at 0.7043 0.9275 0.5892
Na ×2 at 0.6241 0.8623 0.9065
V ×2 at 0.9535 0.1868 0.9301
I ×2 at 0.8312 0.0860 0.2473
O ×2 at 0.6864 0.9476 0.3660
O ×2 at 0.9588 0.2006 0.3569
O ×2 at 0.5747 0.2212 0.2474
O ×2 at 0.6494 0.2599 0.9405
O ×2 at 0.0803 0.3277 0.8429
O ×2 at 0.9921 0.2322 0.0954
O ×2 at 0.1105 0.9559 0.2034
O ×2 at 0.7832 0.9848 0.0851
O ×2 at 0.7388 0.5161 0.8289
O ×2 at 0.5808 0.4343 0.8723
O ×2 at 0.5171 0.3645 0.5911
O ×2 at 0.9353 0.5396 0.4706
O ×2 at 0.6578 0.2701 0.6272
Volume 248.9 Å³ per formula unit, formation energy -18.41 eV per formula unit